Crystal structures (computed, ±3 kJ/mol per atom)

Li2Si2O5
Space group Pbcn (No. 60), 36 atoms in the conventional cell
Cell: a = 5.635 Å, b = 4.769 Å, c = 14.588 Å
Li ×8; neighbours 4 O at 1.91–2.05 Å
Si ×8; neighbours 4 O at 1.58–1.65 Å
O ×4; neighbours 2 Si at 1.61 Å
O ×8; neighbours 1 Si at 1.58 Å, 3 Li at 1.91–2.00 Å
O ×8; neighbours 2 Si at 1.64 Å, 1 Li at 2.05 Å
Volume 98.0 Å³ per formula unit, formation energy -2582 kJ/mol

Li8SiO6
Space group P6_3cm (No. 185), 30 atoms in the conventional cell
Cell: a = 5.375 Å, c = 10.531 Å
Li ×6; neighbours 4 O at 1.93–2.04 Å
Li ×4; neighbours 4 O at 1.97–2.03 Å
Li ×6; neighbours 4 O at 1.91–2.13 Å
Si ×2; neighbours 4 O at 1.63–1.66 Å
O ×6; neighbours 1 Si at 1.63 Å, 4 Li at 1.93–1.97 Å
O ×2; neighbours 1 Si at 1.66 Å, 6 Li at 2.04–2.13 Å
O ×4; neighbours 7 Li at 1.91–2.03 Å
Volume 131.7 Å³ per formula unit, formation energy -3527 kJ/mol
Same arrangement of atoms: Na8SnO6, Li8CoO6, Na8CoO6, Li8CrS6

LiSi6O12
Space group I222 (No. 23), 38 atoms in the conventional cell
Cell: a = 5.223 Å, b = 8.893 Å, c = 10.865 Å
Li ×2; neighbours 4 O at 2.00 Å
Si ×8; neighbours 4 O at 1.60–1.66 Å
Si ×2; neighbours 4 O at 1.63 Å
Si ×2; neighbours 4 O at 1.61 Å
O ×8; neighbours 2 Si at 1.63–1.66 Å, 1 Li at 2.00 Å
O ×8; neighbours 2 Si at 1.60 Å
O ×8; neighbours 2 Si at 1.61 Å
Volume 252.3 Å³ per formula unit, formation energy -5355 kJ/mol

LiSiO3
Space group Pm-3m (No. 221), 5 atoms in the conventional cell
Cell: a = 3.468 Å
Li ×1; neighbours 12 O at 2.45 Å
Si ×1; neighbours 6 O at 1.73 Å
O ×3; neighbours 2 Si at 1.73 Å, 4 Li at 2.45 Å
Volume 41.7 Å³ per formula unit, formation energy -1038 kJ/mol
Same arrangement of atoms: NpOsO3, PbCrO3, SrTmO3, PaTaO3

Li4SiO4
Space group P1 (No. 1), 18 atoms in the conventional cell
Cell: a = 5.088 Å, b = 5.306 Å, c = 6.051 Å, α = 88.84 °, β = 89.99 °, γ = 89.55 °
Li ×1; neighbours 4 O at 1.85–1.98 Å
Li ×1; neighbours 4 O at 1.82–2.19 Å
Li ×1; neighbours 4 O at 1.92–1.99 Å
Li ×1; neighbours 4 O at 1.89–2.06 Å
Li ×1; neighbours 4 O at 1.92–2.15 Å
Li ×1; neighbours 4 O at 1.84–2.01 Å
Li ×1; neighbours 5 O at 1.94–2.25 Å
Li ×1; neighbours 5 O at 1.98–2.24 Å
Si ×1; neighbours 4 O at 1.61–1.64 Å
Si ×1; neighbours 4 O at 1.61–1.67 Å
O ×1; neighbours 1 Si at 1.61 Å, 4 Li at 1.95–2.16 Å
O ×1; neighbours 1 Si at 1.64 Å, 5 Li at 1.90–2.25 Å
O ×1; neighbours 1 Si at 1.64 Å, 4 Li at 1.92–2.05 Å
O ×1; neighbours 1 Si at 1.61 Å, 3 Li at 1.82–1.92 Å
O ×1; neighbours 1 Si at 1.64 Å, 5 Li at 1.94–2.15 Å
O ×1; neighbours 1 Si at 1.63 Å, 4 Li at 1.84–1.98 Å
O ×1; neighbours 1 Si at 1.67 Å, 5 Li at 1.95–2.19 Å
O ×1; neighbours 1 Si at 1.63 Å, 4 Li at 1.92–2.24 Å
Volume 81.7 Å³ per formula unit, formation energy -2292 kJ/mol

LiSr2SiO4
Space group P3_121 (No. 152), 24 atoms in the conventional cell
Cell: a = 5.631 Å, c = 13.916 Å
Sr ×6; neighbours 7 O at 2.46–3.37 Å
Li ×3; neighbours 4 O at 1.93–2.12 Å
Si ×3; neighbours 4 O at 1.63–1.64 Å
O ×6; neighbours 1 Si at 1.63 Å, 1 Li at 1.93 Å, 3 Sr at 2.46–3.37 Å
O ×6; neighbours 1 Si at 1.64 Å, 1 Li at 2.12 Å, 4 Sr at 2.52–3.09 Å
Volume 127.4 Å³ per formula unit, formation energy -2189 kJ/mol

LiSr2V2Si4O14
Space group P1 (No. 1), 23 atoms in the conventional cell
Cell: a = 5.350 Å, b = 7.058 Å, c = 7.726 Å, α = 86.93 °, β = 71.89 °, γ = 87.26 °
Sr ×1; neighbours 11 O at 2.38–3.20 Å
Sr ×1; neighbours 10 O at 2.49–3.16 Å
Li ×1; neighbours 4 O at 1.81–2.20 Å
V ×1; neighbours 4 O at 1.67–2.05 Å
V ×1; neighbours 5 O at 1.61–2.07 Å
Si ×1; neighbours 4 O at 1.60–1.64 Å
Si ×1; neighbours 4 O at 1.59–1.68 Å
Si ×1; neighbours 4 O at 1.59–1.70 Å
Si ×1; neighbours 4 O at 1.58–1.64 Å
O ×1; neighbours 2 Si at 1.68–1.70 Å, 1 Li at 2.09 Å, 2 Sr at 2.69–2.90 Å
O ×1; neighbours 2 Si at 1.64 Å, 2 Sr at 2.84 Å
O ×1; neighbours 2 Si at 1.59 Å
O ×1; neighbours 2 Si at 1.60–1.63 Å
O ×1; neighbours 1 Si at 1.60 Å, 1 V at 2.00 Å, 2 Sr at 2.49–3.11 Å
O ×1; neighbours 1 Si at 1.61 Å, 1 V at 2.07 Å, 2 Sr at 2.60–2.63 Å
O ×1; neighbours 1 Si at 1.59 Å, 1 V at 1.98 Å, 1 Sr at 2.70 Å
O ×1; neighbours 1 Si at 1.62 Å, 1 Li at 1.87 Å, 1 V at 2.05 Å, 2 Sr at 2.70–3.20 Å
O ×1; neighbours 1 V at 1.61 Å, 1 Sr at 2.81 Å
O ×1; neighbours 1 V at 1.67 Å, 1 Sr at 2.38 Å
O ×1; neighbours 1 Si at 1.63 Å, 1 V at 1.99 Å, 1 Li at 2.20 Å, 2 Sr at 2.77–3.16 Å
O ×1; neighbours 1 Si at 1.58 Å, 1 Li at 1.81 Å, 2 Sr at 2.61–2.68 Å
O ×1; neighbours 1 Si at 1.60 Å, 1 V at 2.02 Å, 2 Sr at 2.59–2.66 Å
O ×1; neighbours 1 Si at 1.62 Å, 1 V at 1.99 Å, 2 Sr at 2.68–2.76 Å
Volume 276.7 Å³ per formula unit, formation energy -6610 kJ/mol

LiSr2V2Si4O14
Space group P1 (No. 1), 23 atoms in the conventional cell
Cell: a = 5.364 Å, b = 7.093 Å, c = 7.709 Å, α = 88.05 °, β = 69.94 °, γ = 89.16 °
Sr ×1; neighbours 11 O at 2.60–3.36 Å
Sr ×1; neighbours 11 O at 2.57–3.05 Å
Li ×1; neighbours 5 O at 1.80–2.39 Å
V ×1; neighbours 5 O at 1.78–2.09 Å
V ×1; neighbours 5 O at 1.62–2.01 Å
Si ×1; neighbours 4 O at 1.59–1.64 Å
Si ×1; neighbours 4 O at 1.60–1.64 Å
Si ×1; neighbours 4 O at 1.59–1.65 Å
Si ×1; neighbours 4 O at 1.59–1.65 Å
O ×1; neighbours 2 Si at 1.64 Å, 2 Sr at 2.82 Å
O ×1; neighbours 2 Si at 1.64 Å, 2 Sr at 2.82–2.84 Å
O ×1; neighbours 2 Si at 1.60–1.62 Å, 1 Li at 2.10 Å
O ×1; neighbours 2 Si at 1.59 Å
O ×1; neighbours 1 Si at 1.60 Å, 1 Li at 1.97 Å, 1 V at 2.09 Å, 2 Sr at 2.57–3.36 Å
O ×1; neighbours 1 Si at 1.62 Å, 1 V at 1.98 Å, 1 Li at 2.39 Å, 2 Sr at 2.71–2.85 Å
O ×1; neighbours 1 Si at 1.61 Å, 1 V at 1.95 Å, 2 Sr at 2.66–2.72 Å
O ×1; neighbours 1 Si at 1.59 Å, 1 V at 2.00 Å, 2 Sr at 2.57–2.76 Å
O ×1; neighbours 1 V at 1.62 Å, 1 Li at 1.94 Å, 1 Sr at 3.05 Å
O ×1; neighbours 1 V at 1.78 Å, 1 Li at 1.80 Å, 1 Sr at 2.65 Å
O ×1; neighbours 1 Si at 1.62 Å, 1 V at 1.97 Å, 2 Sr at 2.60–2.70 Å
O ×1; neighbours 1 Si at 1.60 Å, 1 V at 2.00 Å, 2 Sr at 2.71–2.81 Å
O ×1; neighbours 1 Si at 1.59 Å, 1 V at 2.03 Å, 2 Sr at 2.78–2.84 Å
O ×1; neighbours 1 Si at 1.61 Å, 1 V at 2.01 Å, 2 Sr at 2.65–2.80 Å
Volume 275.3 Å³ per formula unit, formation energy -6721 kJ/mol